XPtAs, X = Sm, Dy, Ho, Er and Yb, space group P6_3/mmc (No. 194) (calculated, ±0.05 eV per atom)

compound,a (Å),c (Å),volume per formula unit (Å³),X–Pt distance (Å),formation energy (eV per formula unit)
SmPtAs,4.270,15.463,61.0,3.07,-4.06
DyPtAs,4.243,15.072,58.7,3.01,-4.00
HoPtAs,4.238,14.981,58.2,2.99,-3.98
ErPtAs,4.231,14.909,57.8,2.98,-3.95
YbPtAs,4.225,15.147,58.6,2.99,-3.22


Polymorphs of Sr2PtAu (±3 kJ/mol)

1) Fm-3m, 101.7 Å³ per formula unit, energy above the lowest 25.6 kJ/mol; a = 7.410 Å
   Sr (0.250, 0.750, 0.750): 4 Au at 3.21 Å, 4 Pt at 3.21 Å, 6 Sr at 3.70 Å
   Pt (0.500, 0.500, 0.000): 8 Sr at 3.21 Å
   Au (0.000, 0.500, 0.000): 8 Sr at 3.21 Å

2) Amm2, 108.6 Å³ per formula unit, energy above the lowest 0.0 kJ/mol; a = 4.549 Å, b = 4.231 Å, c = 11.281 Å
   Sr (0.000, 0.500, 0.360): 4 Au at 3.19 Å, 3 Pt at 3.21 Å, 10 Sr at 3.89–4.55 Å
   Sr (0.500, 0.000, 0.139): 4 Pt at 3.19 Å, 3 Au at 3.21–3.23 Å, 10 Sr at 3.89–4.55 Å
   Pt (0.000, 0.500, 0.075): 2 Au at 2.83 Å, 7 Sr at 3.19–3.22 Å
   Au (0.500, 0.000, 0.426): 2 Pt at 2.83 Å, 7 Sr at 3.19–3.23 Å


Polymorphs of Ca2PtAu (±0.6 kcal/mol)

a) Fm-3m, 87.3 Å³ per formula unit, relative energy 3.1 kcal/mol
   Ca: 4 Au at 3.05 Å, 4 Pt at 3.05 Å, 6 Ca at 3.52 Å
   Pt: 8 Ca at 3.05 Å
   Au: 8 Ca at 3.05 Å

b) Amm2, 94.4 Å³ per formula unit, relative energy 0.0 kcal/mol
   Ca: 3 Au at 3.03–3.07 Å, 4 Pt at 3.04 Å, 8 Ca at 3.76–3.96 Å
   Ca: 3 Pt at 3.02–3.09 Å, 4 Au at 3.05 Å, 8 Ca at 3.76–3.96 Å
   Pt: 2 Au at 2.78 Å, 7 Ca at 3.02–3.09 Å
   Au: 2 Pt at 2.78 Å, 7 Ca at 3.03–3.07 Å


Polymorphs of Ba2PtAu (±3 kJ/mol)

a) Amm2, 122.3 Å³ per formula unit, relative energy 2.1 kJ/mol
   Ba: 3 to 4 Au at 3.32–3.39 Å, 3 to 4 Pt at 3.31–3.36 Å, 10 Ba at 4.01–4.72 Å
   Pt: 2 Au at 2.94 Å, 7 Ba at 3.31–3.36 Å
   Au: 2 Pt at 2.94 Å, 7 Ba at 3.32–3.39 Å

b) Pmc2_1, 122.4 Å³ per formula unit, relative energy 0.0 kJ/mol
   Ba: 3 to 4 Pt at 3.26–3.40 Å, 3 to 4 Au at 3.29–3.43 Å, 10 Ba at 4.02–4.71 Å
   Pt: 2 Au at 2.95 Å, 7 Ba at 3.26–3.40 Å
   Au: 2 Pt at 2.95 Å, 7 Ba at 3.29–3.43 Å


Polymorphs of PtAu (±7 meV/atom)

1) P-6m2, 31.7 Å³ per formula unit, energy above the lowest 21 meV/atom; a = 2.777 Å, c = 4.740 Å
   Pt (0.333, 0.667, 0.000): 6 Pt at 2.78 Å, 6 Au at 2.86 Å
   Au (0.667, 0.333, 0.500): 6 Au at 2.78 Å, 6 Pt at 2.86 Å
2) R-3m, 31.5 Å³ per formula unit, energy above the lowest 0 meV/atom; a = 2.794 Å, c = 13.988 Å
   Pt (0.667, 0.333, 0.833): 6 Pt at 2.79 Å, 6 Au at 2.84 Å
   Au (0.000, 0.000, 0.000): 6 Au at 2.79 Å, 6 Pt at 2.84 Å


Crystal structures (±0.05 eV per atom)

### NaPt3B
Space group P6/mmm (No. 191), 10 atoms in the conventional cell
Cell: a = 5.519 Å, c = 5.494 Å
Na ×1 at 0.0000 0.0000 0.5000; neighbours 2 Na at 2.75 Å, 12 Pt at 3.10 Å
Na ×1 at 0.0000 0.0000 0.0000; neighbours 2 Na at 2.75 Å, 12 Pt at 3.06 Å
B ×2 at 0.6667 0.3333 0.5000; neighbours 6 Pt at 2.13 Å
Pt ×6 at 0.5000 0.5000 0.7586; neighbours 2 B at 2.13 Å, 6 Pt at 2.65–2.84 Å, 4 Na at 3.06–3.10 Å
Volume 72.5 Å³ per formula unit, formation energy -1.66 eV per formula unit

---

### CaLaFeBiO6
Space group F-43m (No. 216), 40 atoms in the conventional cell
Cell: a = 8.133 Å
Ca ×4 at 0.0000 0.5000 0.5000; neighbours 12 O at 2.88 Å
La ×4 at 0.5000 0.5000 0.5000; neighbours 12 O at 2.88 Å
Fe ×4 at 0.7500 0.7500 0.7500; neighbours 6 O at 1.95 Å
Bi ×4 at 0.7500 0.7500 0.2500; neighbours 6 O at 2.12 Å
O ×24 at 0.9898 0.2500 0.2500; neighbours 1 Fe at 1.95 Å, 1 Bi at 2.12 Å, 2 La at 2.88 Å, 2 Ca at 2.88 Å
Volume 134.5 Å³ per formula unit, formation energy -21.21 eV per formula unit
Same arrangement of atoms: BaSrYCrO6, CaZnEuWO6, BaSrGdNbO6, BaCaZrWO6

---

### Er2AlSi2
Space group Immm (No. 71), 10 atoms in the conventional cell
Cell: a = 4.027 Å, b = 5.656 Å, c = 8.523 Å
Er ×4 at 0.0000 0.5000 0.2108; neighbours 6 Si at 2.95 Å, 4 Al at 3.18–3.35 Å, 7 Er at 3.54–4.03 Å
Al ×2 at 0.0000 0.0000 0.0000; neighbours 4 Si at 2.60 Å, 8 Er at 3.18–3.35 Å
Si ×4 at 0.5000 0.2894 0.0000; neighbours 1 Si at 2.38 Å, 2 Al at 2.60 Å, 6 Er at 2.95 Å
Volume 97.1 Å³ per formula unit, formation energy -3.88 eV per formula unit

---

### AgInSe2
Space group I4_1/amd (No. 141), 16 atoms in the conventional cell, origin choice 2
Cell: a = 5.609 Å, c = 11.205 Å
In ×4 at 0.0000 0.2500 0.8750; neighbours 6 Se at 2.64–2.81 Å
Ag ×4 at 0.5000 0.2500 0.1250; neighbours 6 Se at 2.81–2.96 Å
Se ×8 at 0.5000 0.7500 0.1391; neighbours 3 In at 2.64–2.81 Å, 3 Ag at 2.81–2.96 Å
Volume 88.1 Å³ per formula unit, formation energy -1.73 eV per formula unit
Same arrangement of atoms: CuGaTe2, LiZnO2, ScUS2, LiNiO2

---

### Zn6HB3O11
Space group R3c (No. 161), 126 atoms in the conventional cell
Cell: a = 8.146 Å, c = 26.130 Å
Zn ×18 at 0.8339 0.2208 0.0282; neighbours 4 O at 1.93–2.00 Å
Zn ×18 at 0.8391 0.1088 0.3043; neighbours 4 O at 1.92–1.97 Å
B ×18 at 0.5218 0.5218 0.2496; neighbours 3 O at 1.37 Å
H ×6 at 0.6667 0.3333 0.0754; neighbours 1 O at 1.04 Å
O ×6 at 0.6667 0.3333 0.0354; neighbours 1 H at 1.04 Å, 3 Zn at 2.00 Å
O ×6 at 0.0000 0.0000 0.2971; neighbours 3 Zn at 1.92 Å
O ×18 at 0.0203 0.3342 0.0830; neighbours 1 B at 1.37 Å, 2 Zn at 1.95–1.97 Å
O ×18 at 0.6152 0.5988 0.2947; neighbours 1 B at 1.37 Å, 2 Zn at 1.93–1.96 Å
O ×18 at 0.0519 0.7370 0.0375; neighbours 1 B at 1.37 Å, 2 Zn at 1.94 Å
Volume 250.3 Å³ per formula unit, formation energy -44.40 eV per formula unit

---

### LiFeVO4
Space group Imma (No. 74), 28 atoms in the conventional cell
Cell: a = 5.842 Å, b = 5.901 Å, c = 8.222 Å
Li ×4 at 0.2500 0.2500 0.2500; neighbours 6 O at 2.08–2.14 Å
V ×4 at 0.0000 0.2500 0.8753; neighbours 4 O at 1.70–1.76 Å
Fe ×4 at 0.5000 0.0000 0.0000; neighbours 6 O at 2.09 Å
O ×8 at 0.7531 0.7500 0.0026; neighbours 1 V at 1.76 Å, 1 Li at 2.08 Å, 2 Fe at 2.09 Å
O ×8 at 0.5000 0.0151 0.7451; neighbours 1 V at 1.70 Å, 1 Fe at 2.10 Å, 2 Li at 2.14 Å
Volume 70.9 Å³ per formula unit, formation energy -15.46 eV per formula unit

---

### LiCu2Ti2NbO9
Space group P1 (No. 1), 60 atoms in the conventional cell
Cell: a = 6.383 Å, b = 6.441 Å, c = 16.147 Å, α = 97.75 °, β = 97.32 °, γ = 109.35 °
Li ×1 at 0.9418 0.8857 0.9914; neighbours 4 O at 2.05–2.46 Å
Li ×1 at 0.6223 0.1203 0.8318; neighbours 6 O at 2.04–2.40 Å
Li ×1 at 0.2926 0.2206 0.6603; neighbours 4 O at 2.03–2.28 Å
Li ×1 at 0.7395 0.7790 0.3420; neighbours 3 O at 2.06–2.10 Å
Ti ×1 at 0.3361 0.8054 0.6648; neighbours 6 O at 1.86–2.10 Å
Ti ×1 at 0.0170 0.0193 0.5004; neighbours 6 O at 1.86–2.10 Å
Ti ×1 at 0.6724 0.1847 0.3343; neighbours 6 O at 1.88–2.06 Å
Ti ×1 at 0.6609 0.6399 0.8322; neighbours 6 O at 1.78–2.11 Å
Ti ×1 at 0.5176 0.5080 0.4965; neighbours 6 O at 1.84–2.07 Å
Ti ×1 at 0.9923 0.4788 0.0008; neighbours 6 O at 1.83–2.09 Å
Ti ×1 at 0.8548 0.8428 0.1682; neighbours 6 O at 1.85–2.08 Å
Ti ×1 at 0.3488 0.3499 0.1668; neighbours 6 O at 1.86–2.09 Å
Nb ×1 at 0.1480 0.1596 0.8338; neighbours 6 O at 1.83–2.10 Å
Nb ×1 at 0.8166 0.3264 0.6668; neighbours 6 O at 1.85–2.09 Å
Nb ×1 at 0.1791 0.6684 0.3312; neighbours 6 O at 1.91–2.04 Å
Nb ×1 at 0.5048 0.0007 0.0036; neighbours 6 O at 1.93–2.01 Å
Cu ×1 at 0.1703 0.6706 0.8339; neighbours 4 O at 1.96 Å
Cu ×1 at 0.8413 0.8343 0.6633; neighbours 4 O at 1.95 Å
Cu ×1 at 0.5021 0.0014 0.4983; neighbours 4 O at 1.96 Å
Cu ×1 at 0.1644 0.1636 0.3325; neighbours 4 O at 1.95 Å
Cu ×1 at 0.0038 0.5038 0.4991; neighbours 4 O at 1.94–1.97 Å
Cu ×1 at 0.5098 0.5075 0.0017; neighbours 4 O at 1.95–1.96 Å
Cu ×1 at 0.8381 0.3336 0.1675; neighbours 4 O at 1.95 Å
Cu ×1 at 0.3388 0.8351 0.1655; neighbours 4 O at 1.95 Å
O ×1 at 0.7441 0.2247 0.9610; neighbours 1 Ti at 1.83 Å, 1 Nb at 1.99 Å, 1 Li at 2.07 Å
O ×1 at 0.4191 0.7329 0.7700; neighbours 2 Ti at 1.88–2.03 Å, 1 Cu at 1.96 Å, 1 Li at 2.40 Å
O ×1 at 0.4777 0.3591 0.8261; neighbours 1 Ti at 1.78 Å, 1 Li at 2.05 Å, 1 Nb at 2.10 Å
O ×1 at 0.0704 0.5610 0.6225; neighbours 1 Ti at 1.86 Å, 1 Cu at 1.94 Å, 1 Nb at 2.09 Å
O ×1 at 0.5869 0.7586 0.9406; neighbours 1 Cu at 1.96 Å, 1 Ti at 1.99 Å, 1 Nb at 2.00 Å, 1 Li at 2.14 Å
O ×1 at 0.2995 0.9813 0.8951; neighbours 1 Cu at 1.96 Å, 2 Nb at 2.01 Å, 1 Li at 2.38 Å
O ×1 at 0.1542 0.9752 0.7249; neighbours 1 Cu at 1.96 Å, 1 Nb at 2.00 Å, 1 Li at 2.03 Å, 1 Ti at 2.08 Å
O ×1 at 0.7455 0.0480 0.4325; neighbours 1 Cu at 1.96 Å, 2 Ti at 1.99 Å, 1 Li at 2.10 Å
O ×1 at 0.8097 0.6856 0.4941; neighbours 2 Ti at 1.84–2.10 Å, 1 Cu at 1.97 Å
O ×1 at 0.1984 0.3753 0.9404; neighbours 1 Cu at 1.95 Å, 1 Ti at 1.96 Å, 1 Nb at 1.98 Å
O ×1 at 0.0494 0.3634 0.7693; neighbours 1 Cu at 1.96 Å, 2 Nb at 1.99–2.01 Å
O ×1 at 0.9181 0.0936 0.6069; neighbours 1 Cu at 1.96 Å, 1 Ti at 1.96 Å, 1 Nb at 2.00 Å, 1 Li at 2.26 Å
O ×1 at 0.4060 0.8877 0.2904; neighbours 1 Nb at 1.91 Å, 1 Cu at 1.97 Å, 1 Ti at 2.06 Å
O ×1 at 0.6206 0.3121 0.5610; neighbours 1 Nb at 1.96 Å, 1 Ti at 1.96 Å, 1 Cu at 1.96 Å
O ×1 at 0.7683 0.5884 0.7257; neighbours 1 Cu at 1.95 Å, 1 Ti at 1.96 Å, 1 Nb at 1.96 Å
O ×1 at 0.4770 0.2945 0.3929; neighbours 2 Ti at 1.91–1.95 Å, 1 Cu at 1.95 Å
O ×1 at 0.0848 0.3918 0.1040; neighbours 2 Ti at 1.91–1.97 Å, 1 Cu at 1.95 Å
O ×1 at 0.8634 0.9778 0.8388; neighbours 1 Nb at 1.83 Å, 1 Li at 2.04 Å, 1 Ti at 2.11 Å
O ×1 at 0.1476 0.0174 0.1639; neighbours 2 Ti at 1.85–2.09 Å, 1 Cu at 1.95 Å
O ×1 at 0.9265 0.6203 0.8994; neighbours 2 Ti at 1.94–2.04 Å, 1 Cu at 1.96 Å, 1 Li at 2.08 Å
O ×1 at 0.5266 0.7048 0.6045; neighbours 2 Ti at 1.87–2.00 Å, 1 Cu at 1.96 Å
O ×1 at 0.2358 0.4141 0.2721; neighbours 1 Nb at 1.95 Å, 1 Cu at 1.95 Å, 1 Ti at 1.97 Å
O ×1 at 0.3834 0.6912 0.4358; neighbours 1 Nb at 1.95 Å, 1 Cu at 1.96 Å, 1 Ti at 1.96 Å
O ×1 at 0.5890 0.1127 0.7018; neighbours 1 Nb at 1.85 Å, 1 Ti at 2.05 Å, 2 Li at 2.08–2.28 Å
O ×1 at 0.9493 0.6416 0.2310; neighbours 1 Ti at 1.95 Å, 1 Cu at 1.95 Å, 1 Nb at 1.99 Å
O ×1 at 0.0872 0.9082 0.3913; neighbours 1 Cu at 1.96 Å, 1 Ti at 1.97 Å, 1 Nb at 2.00 Å, 1 Li at 2.10 Å
O ×1 at 0.8234 0.6401 0.0598; neighbours 1 Cu at 1.95 Å, 2 Ti at 1.97 Å, 1 Li at 2.05 Å
O ×1 at 0.1897 0.3155 0.5017; neighbours 2 Ti at 1.86–2.07 Å, 1 Cu at 1.96 Å
O ×1 at 0.2550 0.9533 0.5631; neighbours 2 Ti at 1.91–2.10 Å, 1 Cu at 1.96 Å, 1 Li at 2.09 Å
O ×1 at 0.8501 0.0283 0.2732; neighbours 2 Ti at 1.95–2.01 Å, 1 Cu at 1.96 Å, 1 Li at 2.06 Å
O ×1 at 0.7232 0.0242 0.1039; neighbours 1 Nb at 1.95 Å, 1 Cu at 1.96 Å, 1 Ti at 1.98 Å
O ×1 at 0.4361 0.2525 0.0605; neighbours 1 Ti at 1.96 Å, 1 Nb at 1.96 Å, 1 Cu at 1.96 Å
O ×1 at 0.9321 0.4422 0.3752; neighbours 1 Ti at 1.88 Å, 1 Cu at 1.95 Å, 1 Nb at 2.04 Å
O ×1 at 0.5237 0.6462 0.1692; neighbours 2 Ti at 1.86–2.08 Å, 1 Cu at 1.96 Å
O ×1 at 0.5882 0.2764 0.2296; neighbours 2 Ti at 1.93–1.95 Å, 1 Cu at 1.95 Å
O ×1 at 0.2669 0.7804 0.0409; neighbours 1 Nb at 1.93 Å, 1 Cu at 1.96 Å, 1 Ti at 2.09 Å, 1 Li at 2.46 Å
Volume 152.5 Å³ per formula unit, formation energy -36.40 eV per formula unit

---

### Fe2Mo4O7
Space group Imma (No. 74), 52 atoms in the conventional cell
Cell: a = 5.709 Å, b = 6.024 Å, c = 16.921 Å
Fe ×4 at 0.5000 0.7500 0.9441; neighbours 4 O at 1.87–1.92 Å
Fe ×4 at 0.0000 0.5000 0.0000; neighbours 6 O at 2.06–2.15 Å
Mo ×8 at 0.7291 0.2500 0.8611; neighbours 5 O at 2.05–2.15 Å, 5 Mo at 2.62–2.77 Å
Mo ×8 at 0.0000 0.4819 0.7537; neighbours 4 O at 2.02–2.16 Å, 7 Mo at 2.73–2.86 Å
O ×8 at 0.7578 0.7500 0.0125; neighbours 3 Fe at 1.87–2.06 Å, 1 Mo at 2.15 Å
O ×8 at 0.0000 0.0217 0.8733; neighbours 3 Mo at 2.02–2.08 Å, 1 Fe at 2.15 Å
O ×8 at 0.5000 0.4879 0.1311; neighbours 1 Fe at 1.92 Å, 3 Mo at 2.05–2.08 Å
O ×4 at 0.7500 0.7500 0.7500; neighbours 4 Mo at 2.16 Å
Volume 145.5 Å³ per formula unit, formation energy -21.36 eV per formula unit


Polymorphs of PtB (±7 meV/atom)

A) P6_3/mmc, 21.7 Å³ per formula unit, energy above the lowest 19 meV/atom; a = 3.769 Å, c = 3.522 Å
   B (0.000, 0.000, 0.500): 2 B at 1.76 Å, 6 Pt at 2.35 Å
   Pt (0.667, 0.333, 0.750): 6 B at 2.35 Å, 6 Pt at 2.80 Å
B) P6_3mc, 23.5 Å³ per formula unit, energy above the lowest 0 meV/atom; a = 3.212 Å, c = 5.253 Å
   B (0.667, 0.333, 0.723): 6 Pt at 2.12–2.44 Å
   Pt (0.000, 0.000, 0.027): 6 B at 2.12–2.44 Å, 8 Pt at 2.63–3.21 Å


Polymorphs of Ba4Pt3O9

A) P1, 249.4 Å³ per formula unit, energy above the lowest 2 meV/atom
   Ba: 8 to 10 O at 2.56–3.33 Å
   Pt: 4 to 6 O at 1.97–2.13 Å
   O: 1 to 2 Pt at 1.97–2.13 Å, 4 Ba at 2.56–3.33 Å

B) P1, 249.2 Å³ per formula unit, energy above the lowest 0 meV/atom
   Ba: 8 to 10 O at 2.52–3.36 Å
   Pt: 4 to 6 O at 1.97–2.13 Å
   O: 1 to 2 Pt at 1.97–2.13 Å, 4 Ba at 2.52–3.36 Å


BaT2PtO5, T = La, Nd, Sm, Eu and Gd, space group P4/mbm (No. 127) (±3 kJ/mol per atom)

compound,a (Å),c (Å),T–O distance (Å),formation energy (kJ/mol)
BaLa2PtO5,6.870,5.915,2.33,−2539
BaNd2PtO5,6.714,5.887,2.28,−2554
BaSm2PtO5,6.641,5.875,2.26,−2560
BaEu2PtO5,6.617,5.872,2.25,−2387
BaGd2PtO5,6.590,5.871,2.24,−2573